## Relaxed crystal structures (computed, ±0.05 eV per atom)

### NbCr3
Space group P4/mmm (No. 123), 4 atoms in the conventional cell
Cell: a = 4.236 Å, c = 3.008 Å
Nb ×1; neighbours 12 Cr at 2.60–3.00 Å, 2 Nb at 3.01 Å
Cr ×2; neighbours 4 Nb at 2.60 Å, 10 Cr at 2.60–3.01 Å
Cr ×1; neighbours 10 Cr at 2.60–3.01 Å, 4 Nb at 3.00 Å
Volume 54.0 Å³ per formula unit, formation energy 0.31 eV per formula unit

---

### NbCr2
Space group P6_3/mmc (No. 194), 24 atoms in the conventional cell
Cell: a = 4.928 Å, c = 16.102 Å
Nb ×4; neighbours 12 Cr at 2.86–2.90 Å, 4 Nb at 3.01–3.05 Å
Nb ×4; neighbours 12 Cr at 2.89 Å, 4 Nb at 3.01 Å
Cr ×4; neighbours 6 Cr at 2.45–2.49 Å, 6 Nb at 2.88 Å
Cr ×6; neighbours 6 Cr at 2.45 Å, 6 Nb at 2.89 Å
Cr ×6; neighbours 6 Cr at 2.42–2.51 Å, 6 Nb at 2.86–2.89 Å
Volume 42.3 Å³ per formula unit, formation energy −0.13 eV per formula unit

---

### NbCrNi
Space group Amm2 (No. 38), 24 atoms in the conventional cell
Cell: a = 7.870 Å, b = 4.792 Å, c = 8.556 Å
Nb ×4; neighbours 5 Ni at 2.80–2.82 Å, 7 Cr at 2.82–2.91 Å, 4 Nb at 2.97–2.98 Å
Nb ×4; neighbours 7 Ni at 2.81–2.88 Å, 5 Cr at 2.82–2.91 Å, 4 Nb at 2.95–2.98 Å
Cr ×4; neighbours 4 Ni at 2.42–2.47 Å, 2 Cr at 2.42 Å, 6 Nb at 2.82–2.91 Å
Cr ×4; neighbours 4 Cr at 2.38–2.42 Å, 2 Ni at 2.40–2.51 Å, 6 Nb at 2.82–2.88 Å
Ni ×2; neighbours 6 Cr at 2.40–2.51 Å, 6 Nb at 2.82 Å
Ni ×4; neighbours 4 Ni at 2.36–2.48 Å, 2 Cr at 2.42 Å, 6 Nb at 2.80–2.88 Å
Ni ×2; neighbours 4 Ni at 2.42–2.48 Å, 2 Cr at 2.44 Å, 6 Nb at 2.81 Å
Volume 40.3 Å³ per formula unit, formation energy −0.29 eV per formula unit